## Reaction energies between solids at 0 K (computed, from a machine-learned potential)

2 Al2Te3 + 3 ZrO2 ⟶ 2 Al2O3 + 3 ZrTe2   -99 ± 13 kcal/mol
2 SrS + ZrBr4 ⟶ 2 SrBr2 + ZrS2   -64 ± 5 kcal/mol
Mg3N2 + 3 ZnBr2 ⟶ 3 MgBr2 + Zn3N2   -38 ± 11 kcal/mol